Relaxed crystal structures (computed, ±0.05 eV per atom)

BiC6N9
Space group Cmcm (No. 63), 64 atoms in the conventional cell
Cell: a = 7.881 Å, b = 11.298 Å, c = 9.913 Å
Bi ×4 at 0.0000 0.3032 0.2500
C ×8 at 0.8582 0.5887 0.2500
C ×16 at 0.8569 0.1443 0.9500
N ×4 at 0.0000 0.5274 0.2500
N ×8 at 0.7291 0.6387 0.2500
N ×8 at 0.0000 0.1671 0.0108
N ×16 at 0.2221 0.6269 0.9056
Volume 220.7 Å³ per formula unit, formation energy 8.40 eV per formula unit

Pb6CrCl6O8
Space group P1 (No. 1), 21 atoms in the conventional cell
Cell: a = 6.910 Å, b = 8.422 Å, c = 9.943 Å, α = 111.03 °, β = 92.23 °, γ = 113.61 °
Cr ×1 at 0.1329 0.4901 0.9828
Pb ×1 at 0.5470 0.5051 0.3168
Pb ×1 at 0.8281 0.2274 0.1571
Pb ×1 at 0.8403 0.2037 0.5928
Pb ×1 at 0.6372 0.4232 0.8965
Pb ×1 at 0.1191 0.7198 0.7526
Pb ×1 at 0.1057 0.7840 0.3060
Cl ×1 at 0.4058 0.1381 0.0402
Cl ×1 at 0.1562 0.4786 0.4891
Cl ×1 at 0.4394 0.0668 0.6647
Cl ×1 at 0.7783 0.8625 0.2504
Cl ×1 at 0.8843 0.7947 0.5685
Cl ×1 at 0.5760 0.2031 0.3784
O ×1 at 0.0819 0.6783 0.0330
O ×1 at 0.8313 0.5027 0.2239
O ×1 at 0.8281 0.4688 0.7276
O ×1 at 0.8911 0.2948 0.9228
O ×1 at 0.2700 0.4860 0.8520
O ×1 at 0.2581 0.4991 0.1306
O ×1 at 0.6274 0.8421 0.8208
O ×1 at 0.7617 0.8310 0.8934
Volume 483.5 Å³ per formula unit, formation energy -24.29 eV per formula unit

YRu2Sn
Space group P4/mmm (No. 123), 4 atoms in the conventional cell
Cell: a = 4.547 Å, c = 3.356 Å
Y ×1 at 0.0000 0.0000 0.0000
Sn ×1 at 0.5000 0.5000 0.0000
Ru ×2 at 0.0000 0.5000 0.5000
Volume 69.4 Å³ per formula unit, formation energy -1.62 eV per formula unit

RuPbTe
Space group F-43m (No. 216), 12 atoms in the conventional cell
Cell: a = 6.771 Å
Te ×4 at 0.2500 0.2500 0.2500
Ru ×4 at 0.7500 0.2500 0.2500
Pb ×4 at 0.5000 0.5000 0.5000
Volume 77.6 Å³ per formula unit, formation energy 3.34 eV per formula unit